Relaxed crystal structures (calculated, ±0.05 eV per atom)

### K2Ge8O17
Space group Pnma (No. 62), 108 atoms in the conventional cell
Cell: a = 13.300 Å, b = 8.770 Å, c = 13.379 Å
K ×4 at 0.5060 0.7500 0.0982
K ×4 at 0.5985 0.7500 0.4805
Ge ×8 at 0.8738 0.5709 0.1749
Ge ×8 at 0.6674 0.4253 0.1022
Ge ×8 at 0.8091 0.4287 0.3851
Ge ×8 at 0.5859 0.4070 0.3105
O ×8 at 0.6817 0.0325 0.3956
O ×8 at 0.5925 0.9913 0.1932
O ×8 at 0.8647 0.0469 0.5019
O ×8 at 0.4969 0.9511 0.3613
O ×8 at 0.7972 0.4339 0.1197
O ×8 at 0.8638 0.9373 0.3054
O ×4 at 0.0104 0.2500 0.1475
O ×4 at 0.1401 0.2500 0.4543
O ×4 at 0.3505 0.2500 0.1527
O ×4 at 0.1611 0.2500 0.2507
O ×4 at 0.6695 0.2500 0.6373
Volume 390.1 Å³ per formula unit, formation energy -54.56 eV per formula unit

### YTcN3
Space group P-1 (No. 2), 20 atoms in the conventional cell
Cell: a = 6.015 Å, b = 6.989 Å, c = 7.152 Å, α = 82.12 °, β = 74.30 °, γ = 77.24 °
Y ×2 at 0.2591 0.0869 0.9083
Y ×2 at 0.2416 0.6498 0.2922
Tc ×2 at 0.2500 0.6172 0.7928
Tc ×2 at 0.2367 0.1807 0.3862
N ×2 at 0.6660 0.0130 0.7772
N ×2 at 0.8673 0.8918 0.3700
N ×2 at 0.5239 0.6722 0.6282
N ×2 at 0.6349 0.6222 0.1054
N ×2 at 0.1418 0.7734 0.9924
N ×2 at 0.9739 0.3924 0.3436
Volume 70.3 Å³ per formula unit, formation energy -2.55 eV per formula unit

### Na10Ga2Nb6Si11SO48
Space group P1 (No. 1), 234 atoms in the conventional cell
Cell: a = 8.867 Å, b = 15.262 Å, c = 21.924 Å, α = 90.31 °, β = 90.06 °, γ = 90.09 °
Na: neighbours 6 to 8 O at 2.24–3.04 Å
Nb: neighbours 6 O at 1.84–2.24 Å
Ga: neighbours 5 to 6 O at 1.87–2.14 Å
Si: neighbours 4 O at 1.57–1.68 Å
S: neighbours 4 O at 1.44–1.50 Å
O: neighbours 0 to 1 S at 1.44–1.50 Å, 0 to 1 Nb at 1.84–2.24 Å, 0 to 1 Si at 1.57–1.68 Å, 0 to 3 Na at 2.24–3.04 Å, 0 to 1 Ga at 1.87–2.14 Å
Volume 989.0 Å³ per formula unit, formation energy -214.58 eV per formula unit

### CsRb2FeF6
Space group Fm-3m (No. 225), 40 atoms in the conventional cell
Cell: a = 9.304 Å
Cs ×4 at 0.0000 0.0000 0.5000
Rb ×8 at 0.7500 0.7500 0.7500
Fe ×4 at 0.0000 0.0000 0.0000
F ×24 at 0.7069 0.0000 0.5000
Volume 201.3 Å³ per formula unit, formation energy -28.39 eV per formula unit

### Tl2SrO4
Space group Pnma (No. 62), 28 atoms in the conventional cell
Cell: a = 9.973 Å, b = 3.397 Å, c = 11.652 Å
Sr ×4 at 0.2462 0.7500 0.3488
Tl ×4 at 0.5780 0.7500 0.8911
Tl ×4 at 0.5780 0.7500 0.3912
O ×4 at 0.5855 0.7500 0.5749
O ×4 at 0.4815 0.7500 0.2210
O ×4 at 0.8747 0.7500 0.5222
O ×4 at 0.7113 0.2500 0.3220
Volume 98.7 Å³ per formula unit, formation energy -11.00 eV per formula unit

### Fe5O7
Space group C2/m (No. 12), 24 atoms in the conventional cell
Cell: a = 9.533 Å, b = 2.841 Å, c = 8.666 Å, β = 105.07 °
Fe ×2 at 0.5000 0.5000 0.0000
Fe ×4 at 0.6985 0.0000 0.8114
Fe ×4 at 0.8913 0.0000 0.5852
O ×4 at 0.9570 0.0000 0.2132
O ×4 at 0.7400 0.0000 0.3616
O ×4 at 0.6555 0.0000 0.0536
O ×2 at 0.0000 0.5000 0.5000
Volume 113.3 Å³ per formula unit, formation energy -19.02 eV per formula unit